## Relaxed crystal structures (computed, from a machine-learned potential, ±0.9 kcal/mol per atom)

### Tm8S11
Space group Cmcm (No. 63), 76 atoms in the conventional cell
Cell: a = 3.757 Å, b = 12.633 Å, c = 34.902 Å
Tm ×8 at 0.0000 0.0210 0.1327; neighbours 6 S at 2.64–2.73 Å
Tm ×8 at 0.0000 0.2418 0.6830; neighbours 6 S at 2.64–2.76 Å
Tm ×8 at 0.0000 0.2594 0.0586; neighbours 7 S at 2.70–2.90 Å
Tm ×4 at 0.0000 0.4933 0.7500; neighbours 8 S at 2.68–3.33 Å
Tm ×4 at 0.0000 0.0000 0.0000; neighbours 6 S at 2.65–2.69 Å
S ×8 at 0.0000 0.3970 0.3369; neighbours 5 Tm at 2.66–3.33 Å
S ×8 at 0.0000 0.3356 0.6117; neighbours 5 Tm at 2.71–2.90 Å
S ×8 at 0.0000 0.3537 0.5161; neighbours 5 Tm at 2.69–2.86 Å
S ×8 at 0.0000 0.1153 0.2968; neighbours 5 Tm at 2.70–2.84 Å
S ×4 at 0.5000 0.3556 0.2500; neighbours 4 Tm at 2.64–2.68 Å
S ×8 at 0.0000 0.0898 0.9314; neighbours 4 Tm at 2.64–2.70 Å
Volume 414.1 Å³ per formula unit, formation energy -1036 kcal/mol

### Tm2S3
Space group Pnma (No. 62), 20 atoms in the conventional cell
Cell: a = 10.447 Å, b = 3.793 Å, c = 10.353 Å
Tm ×4 at 0.3081 0.2500 0.9959; neighbours 8 S at 2.76–3.31 Å
Tm ×4 at 0.5103 0.7500 0.6874; neighbours 7 S at 2.70–2.76 Å
S ×4 at 0.6186 0.7500 0.4450; neighbours 5 Tm at 2.70–2.81 Å
S ×4 at 0.2737 0.7500 0.8051; neighbours 5 Tm at 2.75–3.31 Å
S ×4 at 0.9535 0.7500 0.3733; neighbours 5 Tm at 2.73–2.80 Å
Volume 102.6 Å³ per formula unit, formation energy -271 kcal/mol

### Tm2S3
Space group P2_1/m (No. 11), 30 atoms in the conventional cell
Cell: a = 10.027 Å, b = 3.962 Å, c = 17.371 Å, β = 98.65 °
Tm ×2 at 0.1258 0.7500 0.4301; neighbours 7 S at 2.66–2.89 Å
Tm ×2 at 0.1867 0.7500 0.7201; neighbours 6 S at 2.65–2.81 Å
Tm ×2 at 0.1891 0.7500 0.0200; neighbours 7 S at 2.69–2.90 Å
Tm ×2 at 0.4878 0.7500 0.3989; neighbours 6 S at 2.64–2.79 Å
Tm ×2 at 0.5477 0.7500 0.1149; neighbours 7 S at 2.69–2.91 Å
Tm ×2 at 0.8297 0.7500 0.7814; neighbours 6 S at 2.59–2.78 Å
S ×2 at 0.0082 0.7500 0.2682; neighbours 5 Tm at 2.78–2.88 Å
S ×2 at 0.0517 0.7500 0.5753; neighbours 4 Tm at 2.66–2.73 Å
S ×2 at 0.2694 0.7500 0.8725; neighbours 4 Tm at 2.65–2.80 Å
S ×2 at 0.3185 0.7500 0.1811; neighbours 4 Tm at 2.62–2.90 Å
S ×2 at 0.3670 0.7500 0.5309; neighbours 4 Tm at 2.64–2.76 Å
S ×2 at 0.6156 0.7500 0.9679; neighbours 5 Tm at 2.74–2.82 Å
S ×2 at 0.6378 0.7500 0.2824; neighbours 4 Tm at 2.65–2.91 Å
S ×2 at 0.7092 0.7500 0.6319; neighbours 5 Tm at 2.69–2.89 Å
S ×2 at 0.9513 0.7500 0.9242; neighbours 4 Tm at 2.59–2.70 Å
Volume 113.7 Å³ per formula unit, formation energy -272 kcal/mol

### TmS
Space group Fm-3m (No. 225), 8 atoms in the conventional cell
Cell: a = 5.423 Å
Tm ×4 at 0.0000 0.0000 0.0000; neighbours 6 S at 2.71 Å
S ×4 at 0.5000 0.5000 0.5000; neighbours 6 Tm at 2.71 Å
Volume 39.9 Å³ per formula unit, formation energy -104 kcal/mol
Same arrangement of atoms: YS, PdO, BaO, BiTe

### US2
Space group Pnma (No. 62), 12 atoms in the conventional cell
Cell: a = 7.074 Å, b = 4.088 Å, c = 8.437 Å
U ×4 at 0.7513 0.2500 0.6238; neighbours 9 S at 2.71–3.12 Å
S ×4 at 0.0316 0.2500 0.1651; neighbours 5 U at 2.88–3.12 Å
S ×4 at 0.6389 0.2500 0.9315; neighbours 4 U at 2.71–2.78 Å
Volume 61.0 Å³ per formula unit, formation energy -127 kcal/mol

### U3S5
Space group I4cm (No. 108), 32 atoms in the conventional cell
Cell: a = 10.416 Å, c = 6.411 Å
U ×8 at 0.1531 0.6531 0.9196; neighbours 8 S at 2.72–2.98 Å
U ×4 at 0.5000 0.5000 0.2986; neighbours 8 S at 2.79–2.82 Å
S ×16 at 0.0824 0.2049 0.0448; neighbours 5 U at 2.79–2.98 Å
S ×4 at 0.0000 0.5000 0.6820; neighbours 4 U at 2.72–2.81 Å
Volume 173.9 Å³ per formula unit, formation energy -342 kcal/mol
Same arrangement of atoms: U3Se5

### U2S3
Space group Pnma (No. 62), 20 atoms in the conventional cell
Cell: a = 10.676 Å, b = 3.878 Å, c = 10.425 Å
U ×4 at 0.4890 0.7500 0.8153; neighbours 7 S at 2.76–2.80 Å
U ×4 at 0.8076 0.7500 0.0066; neighbours 8 S at 2.84–3.26 Å
S ×4 at 0.5488 0.7500 0.3729; neighbours 5 U at 2.79–2.86 Å
S ×4 at 0.3766 0.7500 0.0551; neighbours 5 U at 2.76–2.84 Å
S ×4 at 0.7276 0.7500 0.7051; neighbours 5 U at 2.79–3.26 Å
Volume 107.9 Å³ per formula unit, formation energy -222 kcal/mol

### US3
Space group P2_1/m (No. 11), 8 atoms in the conventional cell
Cell: a = 5.356 Å, b = 3.953 Å, c = 9.033 Å, β = 97.49 °
U ×2 at 0.7838 0.7500 0.6546; neighbours 8 S at 2.76–2.81 Å
S ×2 at 0.3652 0.7500 0.1619; neighbours 1 S at 2.08 Å, 2 U at 2.76 Å
S ×2 at 0.0220 0.2500 0.8329; neighbours 1 S at 2.08 Å, 2 U at 2.76 Å
S ×2 at 0.7362 0.2500 0.4387; neighbours 4 U at 2.76–2.81 Å
Volume 94.8 Å³ per formula unit, formation energy -131 kcal/mol

* * *

## Relaxed crystal structures (±0.04 eV per atom)

### U11S20
Space group P4 (No. 75), 31 atoms in the conventional cell
Cell: a = 10.237 Å, c = 6.401 Å
U ×4 at 0.6502 0.8447 0.2511
U ×4 at 0.3531 0.8379 0.7500
U ×1 at 0.5000 0.5000 0.1397
U ×1 at 0.0000 0.0000 0.3610
U ×1 at 0.0000 0.0000 0.8607
S ×4 at 0.5888 0.2888 0.3737
S ×4 at 0.4108 0.2905 0.8919
S ×4 at 0.9109 0.2082 0.6169
S ×4 at 0.0875 0.2076 0.1151
S ×2 at 0.5000 0.0000 0.5035
S ×2 at 0.5000 0.0000 0.0005
Volume 670.8 Å³ per formula unit, formation energy −58.24 eV per formula unit
Same arrangement of atoms: U11Se20

### U4S3
Space group Pm-3m (No. 221), 7 atoms in the conventional cell
Cell: a = 5.439 Å
U ×3 at 0.5000 0.0000 0.5000
U ×1 at 0.0000 0.0000 0.0000
S ×3 at 0.0000 0.5000 0.0000
Volume 160.9 Å³ per formula unit, formation energy −9.06 eV per formula unit
Same arrangement of atoms: Ni4N3

### US2
Space group I422 (No. 97), 30 atoms in the conventional cell
Cell: a = 10.680 Å, c = 5.174 Å
U ×8 at 0.3379 0.1621 0.7500
U ×2 at 0.5000 0.5000 0.5000
S ×16 at 0.7810 0.0822 0.7533
S ×4 at 0.5000 0.0000 0.5000
Volume 59.0 Å³ per formula unit, formation energy −5.36 eV per formula unit

### VU8S17
Space group C2/m (No. 12), 52 atoms in the conventional cell
Cell: a = 13.231 Å, b = 8.383 Å, c = 10.391 Å, β = 101.22 °
U ×8 at 0.4418 0.2566 0.7961
U ×4 at 0.7954 0.0000 0.0439
U ×4 at 0.3175 0.0000 0.4790
V ×2 at 0.0000 0.0000 0.5000
S ×8 at 0.3730 0.1954 0.0327
S ×8 at 0.3666 0.3099 0.5289
S ×4 at 0.7906 0.0000 0.7790
S ×4 at 0.9403 0.0000 0.2721
S ×4 at 0.6969 0.0000 0.2554
S ×4 at 0.4792 0.0000 0.3321
S ×2 at 0.5000 0.5000 0.0000
Volume 565.2 Å³ per formula unit, formation energy −46.87 eV per formula unit

### YUS2
Space group R-3m (No. 166), 12 atoms in the conventional cell
Cell: a = 3.843 Å, c = 19.501 Å
Y ×3 at 0.3333 0.6667 0.6667
U ×3 at 0.6667 0.3333 0.8333
S ×6 at 0.0000 0.0000 0.7475
Volume 83.1 Å³ per formula unit, formation energy −8.11 eV per formula unit
Same arrangement of atoms: LiCrO2, YbTmS2, Ba2NF, NaPrSe2

### ZrU2S5
Space group Pnma (No. 62), 32 atoms in the conventional cell
Cell: a = 11.344 Å, b = 7.916 Å, c = 7.224 Å
Zr ×4 at 0.0071 0.7500 0.0762
U ×8 at 0.1758 0.4999 0.5434
S ×8 at 0.9158 0.9620 0.8274
S ×4 at 0.1877 0.7500 0.8453
S ×4 at 0.0031 0.7500 0.4484
S ×4 at 0.7888 0.7500 0.1759
Volume 162.2 Å³ per formula unit, formation energy −15.22 eV per formula unit